## Crystal structures (calculated, machine-learned potential, ±1.2 kcal/mol per atom)

Li4FeO2F2
Space group C2/m (No. 12), 18 atoms in the conventional cell
Cell: a = 9.758 Å, b = 3.577 Å, c = 6.436 Å, β = 127.45 °
Li ×4 at 0.6422 0.5000 0.0288; neighbours 3 F at 1.95–2.02 Å, 2 O at 1.96–2.18 Å
Li ×4 at 0.6644 0.0000 0.3479; neighbours 1 F at 1.86 Å, 3 O at 1.90–2.06 Å
Fe ×2 at 0.5000 0.5000 0.5000; neighbours 2 O at 1.86 Å, 2 F at 2.14 Å
O ×4 at 0.5869 0.5000 0.3100; neighbours 1 Fe at 1.86 Å, 5 Li at 1.90–2.18 Å
F ×4 at 0.7413 0.0000 0.1450; neighbours 4 Li at 1.86–2.02 Å, 1 Fe at 2.14 Å
Volume 89.2 Å³ per formula unit, formation energy -488 kcal/mol

---

MgTm3
Space group P4/mmm (No. 123), 4 atoms in the conventional cell
Cell: a = 3.511 Å, c = 9.100 Å
Tm ×2 at 0.0000 0.0000 0.7640; neighbours 4 Mg at 3.28 Å, 9 Tm at 3.45–4.30 Å
Tm ×1 at 0.5000 0.5000 0.5000; neighbours 12 Tm at 3.45–3.51 Å
Mg ×1 at 0.5000 0.5000 0.0000; neighbours 8 Tm at 3.28 Å, 4 Mg at 3.51 Å
Volume 112.2 Å³ per formula unit, formation energy -3 kcal/mol